## Reactions of solids, 0 K (calculated)

2 Li2Te + ZrSe2 = 2 Li2Se + ZrTe2
Formation energies (kJ/mol): Li2Te -348; ZrSe2 -440; Li2Se -421; ZrTe2 -297.
ΔE = 2×(-421) + 1×(-297) − 2×(-348) − 1×(-440) = -3 ± 30 kJ/mol

Na2Se + BaCl2 = 2 NaCl + BaSe
Formation energies (kJ/mol): Na2Se -367.12; BaCl2 -865.07; NaCl -412.79; BaSe -462.06.
ΔE = 2×(-412.79) + 1×(-462.06) − 1×(-367.12) − 1×(-865.07) ≈ -55 ± 17 kJ/mol

2 YBr3 + Lu2S3 = Y2S3 + 2 LuBr3
Formation energies (kJ/mol): YBr3 -834.0; Lu2S3 -1127.9; Y2S3 -1175.5; LuBr3 -768.2.
ΔE = 1×(-1175.5) + 2×(-768.2) − 2×(-834.0) − 1×(-1127.9) ≈ 84 ± 30 kJ/mol

K3N + LaCl3 = 3 KCl + LaN
Formation energies (kJ/mol): K3N 186; LaCl3 -1076; KCl -437; LaN -272.
ΔE = 3×(-437) + 1×(-272) − 1×(186) − 1×(-1076) = -693 ± 30 kJ/mol

2 RbBr + SrTe = Rb2Te + SrBr2
Formation energies (kJ/mol): RbBr -389; SrTe -390; Rb2Te -340; SrBr2 -710.
ΔE = 1×(-340) + 1×(-710) − 2×(-389) − 1×(-390) = 118 ± 17 kJ/mol

3 Li2Te + 2 NdI3 = 6 LiI + Nd2Te3
Formation energies (kJ/mol): Li2Te -347.7; NdI3 -593.9; LiI -272.1; Nd2Te3 -831.3.
ΔE = 6×(-272.1) + 1×(-831.3) − 3×(-347.7) − 2×(-593.9) ≈ -233 ± 50 kJ/mol

3 CaF2 + 2 AlCl3 = 3 CaCl2 + 2 AlF3
Formation energies (kJ/mol): CaF2 -1232.7; AlCl3 -710.7; CaCl2 -800.9; AlF3 -1515.1.
ΔE = 3×(-800.9) + 2×(-1515.1) − 3×(-1232.7) − 2×(-710.7) ≈ -313 ± 12 kJ/mol

Y2S3 + Gd2O3 = Y2O3 + Gd2S3
Formation energies (kJ/mol): Y2S3 -1175; Gd2O3 -1839; Y2O3 -1924; Gd2S3 -1155.
ΔE = 1×(-1924) + 1×(-1155) − 1×(-1175) − 1×(-1839) = -65 ± 20 kJ/mol


YCl3 + LaBr3 = YBr3 + LaCl3   -0.07 ± 0.06 eV
2 AgCl + BaO = Ag2O + BaCl2   -0.96 ± 0.1 eV
2 BaTe + HfBr4 = 2 BaBr2 + HfTe2   -2.71 ± 0.3 eV
3 SrS + Y2O3 = 3 SrO + Y2S3   4.23 ± 0.3 eV
Ga2S3 + 2 LaN = 2 GaN + La2S3   -5.21 ± 0.3 eV
3 BeSe + 2 AlI3 = 3 BeI2 + Al2Se3   0.80 ± 0.4 eV


Na2Te + 2 AgF -> 2 NaF + Ag2Te   -4.72 ± 0.2 eV
3 SrI2 + La2Te3 -> 3 SrTe + 2 LaI3   0.71 ± 0.4 eV
3 CaTe + Ga2S3 -> 3 CaS + Ga2Te3   -1.12 ± 0.3 eV
3 BeS + 2 YF3 -> 3 BeF2 + Y2S3   -0.40 ± 0.3 eV


2 K2Te + HfI4 = 4 KI + HfTe2   -4.34 ± 0.3 eV
Cs2S + CdSe = Cs2Se + CdS   -0.23 ± 0.15 eV
3 LiCl + AlF3 = 3 LiF + AlCl3   1.81 ± 0.07 eV
3 Cs2Se + 2 GaI3 = 6 CsI + Ga2Se3   -9.08 ± 0.5 eV
6 NaI + Y2O3 = 3 Na2O + 2 YI3   12.01 ± 0.3 eV
2 ScBr3 + Lu2Se3 = Sc2Se3 + 2 LuBr3   -0.44 ± 0.4 eV
2 MgI2 + HfBr4 = 2 MgBr2 + HfI4   -0.79 ± 0.08 eV
Cd3N2 + Lu2Te3 = 3 CdTe + 2 LuN   -5.68 ± 0.3 eV
2 Sc2S3 + 3 HfF4 = 4 ScF3 + 3 HfS2   -2.03 ± 0.6 eV
Al2O3 + 2 LuN = 2 AlN + Lu2O3   -0.92 ± 0.3 eV